Crystal structures of HfZrO4 (calculated, ±7 meV/atom)

A) I4_1/a, 65.9 Å³ per formula unit, relative energy 0 meV/atom; a = 5.057 Å, c = 10.309 Å; origin choice 2
   Hf (0.000, 0.750, 0.375): 8 O at 2.07–2.35 Å
   Zr (0.500, 0.250, 0.375): 8 O at 2.08–2.35 Å
   O (0.750, 0.001, 0.773): 2 Hf at 2.07–2.35 Å, 2 Zr at 2.08–2.35 Å
B) Cmmm, 75.6 Å³ per formula unit, relative energy 30 meV/atom; a = 6.830 Å, b = 6.843 Å, c = 3.234 Å
   Hf (0.500, 0.000, 0.000): 6 O at 2.08 Å
   Zr (0.500, 0.500, 0.500): 6 O at 2.09 Å
   O (0.195, 0.000, 0.000): 1 Hf at 2.08 Å, 2 Zr at 2.09 Å
   O (0.500, 0.194, 0.500): 2 Hf at 2.09 Å, 1 Zr at 2.10 Å
C) I4_1md, 65.9 Å³ per formula unit, relative energy 0 meV/atom; a = 7.152 Å, c = 10.308 Å
   Hf (0.000, 0.750, 0.135): 8 O at 2.07–2.35 Å
   Zr (0.250, 0.000, 0.385): 8 O at 2.08–2.36 Å
   O (0.249, 0.251, 0.283): 2 Hf at 2.07–2.34 Å, 2 Zr at 2.08–2.36 Å
   O (0.500, 0.500, 0.238): 2 Zr at 2.08 Å, 2 Hf at 2.35 Å
   O (0.000, 0.000, 0.487): 4 Zr at 2.08–2.34 Å
   O (0.500, 0.500, 0.487): 4 Hf at 2.07–2.35 Å
   O (0.000, 0.000, 0.236): 2 Hf at 2.07 Å, 2 Zr at 2.35 Å

* * *

Crystal structures of HfZrOs2

1) Fm-3m, 68.3 Å³ per formula unit, energy above the lowest 0 meV/atom; a = 6.489 Å
   Hf (0.000, 0.500, 0.000): 8 Os at 2.81 Å, 6 Zr at 3.24 Å
   Zr (0.500, 0.500, 0.000): 8 Os at 2.81 Å, 6 Hf at 3.24 Å
   Os (0.250, 0.750, 0.750): 4 Zr at 2.81 Å, 4 Hf at 2.81 Å, 6 Os at 3.24 Å

2) Imm2, 68.8 Å³ per formula unit, energy above the lowest 336 meV/atom; a = 3.262 Å, b = 4.480 Å, c = 9.413 Å
   Hf (0.500, 0.500, 0.257): 8 Os at 2.77–3.30 Å, 4 Zr at 2.96–3.16 Å, 2 Hf at 3.26 Å
   Zr (0.500, 0.000, 0.494): 8 Os at 2.77–3.29 Å, 4 Hf at 2.96–3.16 Å, 2 Zr at 3.26 Å
   Os (0.000, 0.500, 0.499): 4 Zr at 2.77 Å, 4 Hf at 2.80–3.30 Å, 6 Os at 2.87–3.26 Å
   Os (0.000, 0.000, 0.250): 4 Hf at 2.77 Å, 4 Zr at 2.82–3.29 Å, 6 Os at 2.87–3.26 Å

* * *

Crystal structures of Hg (±0.6 kJ/mol)

a) R-3m, 23.7 Å³ per formula unit, relative energy 1.7 kJ/mol; a = 5.103 Å, c = 3.159 Å
   Hg (0.000, 0.000, 0.000): 8 Hg at 3.13–3.16 Å

b) C2/m, 23.7 Å³ per formula unit, relative energy 1.7 kJ/mol; a = 5.104 Å, b = 3.671 Å, c = 7.992 Å, β = 108.3 °
   Hg (0.659, 0.000, 0.833): 8 Hg at 3.12–3.14 Å
   Hg (0.000, 0.000, 0.500): 8 Hg at 3.12–3.14 Å

c) R-3m, 23.1 Å³ per formula unit, relative energy 0.0 kJ/mol; a = 3.481 Å, c = 6.617 Å
   Hg (0.000, 0.000, 0.000): 6 Hg at 2.98 Å

d) C2/m, 23.1 Å³ per formula unit, relative energy 0.0 kJ/mol; a = 4.864 Å, b = 3.461 Å, c = 2.983 Å, β = 113.0 °
   Hg (0.500, 0.000, 0.500): 6 Hg at 2.98 Å

* * *

Crystal structures of Hg2AlSbCl4 (±7 meV/atom)

a) Pna2_1, 226.7 Å³ per formula unit, energy above the lowest 0 meV/atom; a = 17.415 Å, b = 8.718 Å, c = 11.945 Å
   Al: 4 Cl at 2.12–2.15 Å
   Hg: 2 Sb at 2.66–2.68 Å, 0 to 2 Cl at 3.12–3.23 Å
   Sb: 4 Hg at 2.66–2.68 Å
   Cl: 1 Al at 2.12–2.15 Å, 0 to 2 Hg at 3.12–3.23 Å

b) Pbcn, 228.7 Å³ per formula unit, energy above the lowest 2 meV/atom; a = 11.883 Å, b = 8.771 Å, c = 17.559 Å
   Al: 4 Cl at 2.12–2.15 Å
   Hg: 2 Sb at 2.66–2.68 Å, 1 to 4 Cl at 3.16–3.22 Å
   Sb: 4 Hg at 2.66–2.68 Å
   Cl: 1 Al at 2.12–2.15 Å, 0 to 2 Hg at 3.16–3.22 Å

* * *

Crystal structures of Hg2ClO (±3 kJ/mol)

1) C2/c, 79.9 Å³ per formula unit, relative energy 0.0 kJ/mol
   Hg: 2 O at 2.23–2.45 Å, 2 Cl at 2.57–3.17 Å
   Hg: 2 O at 2.25 Å, 2 Cl at 2.83 Å
   Hg: 2 O at 2.02 Å, 2 Cl at 3.17 Å
   Cl: 4 Hg at 2.57–3.17 Å
   O: 4 Hg at 2.02–2.45 Å
2) C2/c, 90.1 Å³ per formula unit, relative energy 21.5 kJ/mol
   Hg: 2 O at 2.00 Å, 2 Cl at 3.12 Å
   Hg: 2 O at 2.02 Å, 2 Cl at 2.99 Å
   Hg: 1 O at 2.42 Å, 1 Cl at 2.46 Å, 1 Hg at 2.57 Å
   Cl: 3 Hg at 2.46–3.12 Å
   O: 3 Hg at 2.00–2.42 Å
3) P-1, 88.0 Å³ per formula unit, relative energy 17.5 kJ/mol
   Hg: 1 Cl at 2.48 Å, 2 O at 2.50–2.53 Å, 1 Hg at 2.58 Å
   Hg: 2 O at 2.04 Å, 2 Cl at 2.89 Å
   Hg: 2 O at 2.01 Å
   Cl: 2 Hg at 2.48–2.89 Å
   O: 4 Hg at 2.01–2.53 Å

* * *

Crystal structures of Hg2GaSbCl4 (±1.2 kcal/mol)

A) Pbcn, 229.4 Å³ per formula unit, energy above the lowest 0.5 kcal/mol; a = 11.886 Å, b = 8.783 Å, c = 17.581 Å
   Ga: 4 Cl at 2.15–2.19 Å
   Hg: 2 Sb at 2.66–2.68 Å, 1 to 4 Cl at 3.14–3.22 Å
   Sb: 4 Hg at 2.66–2.68 Å
   Cl: 1 Ga at 2.15–2.19 Å, 0 to 2 Hg at 3.14–3.22 Å
B) Pna2_1, 227.1 Å³ per formula unit, energy above the lowest 0.0 kcal/mol; a = 17.415 Å, b = 8.722 Å, c = 11.960 Å
   Ga: 4 Cl at 2.16–2.19 Å
   Hg: 2 Sb at 2.66–2.68 Å, 0 to 2 Cl at 3.09–3.21 Å
   Sb: 4 Hg at 2.66–2.68 Å
   Cl: 1 Ga at 2.16–2.19 Å, 0 to 2 Hg at 3.09–3.21 Å